# Crystal structures (computed, ±5 kJ/mol per atom)

MgSi2
Space group Pm (No. 6), 12 atoms in the conventional cell
Cell: a = 6.927 Å, b = 3.665 Å, c = 9.354 Å, β = 110.82 °
Mg ×1 at 0.0614 0.5000 0.9948
Mg ×1 at 0.2885 0.0000 0.5209
Mg ×1 at 0.4810 0.0000 0.0022
Mg ×1 at 0.5856 0.5000 0.4295
Si ×1 at 0.3034 0.0000 0.2227
Si ×1 at 0.2190 0.5000 0.7632
Si ×1 at 0.5461 0.5000 0.7153
Si ×1 at 0.7638 0.5000 0.2024
Si ×1 at 0.8685 0.0000 0.3813
Si ×1 at 0.7673 0.0000 0.8169
Si ×1 at 0.9859 0.0000 0.6591
Si ×1 at 0.1296 0.5000 0.2918
Volume 55.5 Å³ per formula unit, formation energy 45 kJ/mol

Ag2Cr3TaS8
Space group Pm (No. 6), 14 atoms in the conventional cell
Cell: a = 5.964 Å, b = 6.881 Å, c = 7.009 Å, β = 106.74 °
Ta ×1 at 0.9290 0.5000 0.4916
Cr ×2 at 0.4890 0.2486 0.5103
Cr ×1 at 0.9723 0.0000 0.5042
Ag ×1 at 0.1235 0.0000 0.9647
Ag ×1 at 0.1668 0.5000 0.9654
S ×1 at 0.2551 0.0000 0.3208
S ×1 at 0.2489 0.5000 0.3197
S ×2 at 0.7339 0.2445 0.2874
S ×2 at 0.2160 0.2494 0.7015
S ×1 at 0.7122 0.5000 0.7261
S ×1 at 0.7145 0.0000 0.7091
Volume 275.5 Å³ per formula unit, formation energy −1065 kJ/mol

Ce8Pd24In
Space group Pm-3m (No. 221), 33 atoms in the conventional cell
Cell: a = 8.408 Å
Ce ×8 at 0.2505 0.2505 0.2505
In ×1 at 0.0000 0.0000 0.0000
Pd ×12 at 0.2664 0.5000 0.0000
Pd ×6 at 0.2552 0.5000 0.5000
Pd ×6 at 0.3120 0.0000 0.0000
Volume 594.4 Å³ per formula unit, formation energy −2829 kJ/mol

HfCrSi2
Space group Pbam (No. 55), 48 atoms in the conventional cell
Cell: a = 9.032 Å, b = 9.711 Å, c = 7.954 Å
Hf ×8 at 0.8286 0.5470 0.7470
Hf ×4 at 0.8320 0.8202 0.5000
Cr ×8 at 0.5800 0.7496 0.7484
Cr ×4 at 0.0000 0.0000 0.7449
Si ×8 at 0.8296 0.8184 0.8507
Si ×4 at 0.5389 0.8813 0.5000
Si ×4 at 0.5408 0.8764 0.0000
Si ×4 at 0.6284 0.6034 0.5000
Si ×4 at 0.6156 0.5998 0.0000
Volume 58.1 Å³ per formula unit, formation energy −232 kJ/mol